Relaxed crystal structures (calculated, machine-learned potential, ±0.03 eV/atom)

Li2MnZr6Cl15
Space group I4/mmm (No. 139), 48 atoms in the conventional cell
Cell: a = 10.333 Å, c = 10.151 Å
Li ×4 at 0.0000 0.5000 0.7500; neighbours 6 Cl at 2.54–2.58 Å
Zr ×4 at 0.0000 0.0000 0.7602; neighbours 5 Cl at 2.59–2.64 Å
Zr ×8 at 0.2313 0.0000 0.0000; neighbours 5 Cl at 2.55–2.78 Å
Mn ×2 at 0.5000 0.5000 0.5000
Cl ×2 at 0.0000 0.0000 0.5000; neighbours 2 Zr at 2.64 Å
Cl ×4 at 0.0000 0.5000 0.5000; neighbours 2 Li at 2.54 Å, 2 Zr at 2.78 Å
Cl ×8 at 0.2463 0.2463 0.0000; neighbours 2 Zr at 2.55 Å
Cl ×16 at 0.0000 0.2504 0.7481; neighbours 2 Zr at 2.57–2.59 Å, 1 Li at 2.58 Å
Volume 542.0 Å³ per formula unit, formation energy -1.886 eV/atom

Pb2B5BrO9
Space group Pnn2 (No. 34), 68 atoms in the conventional cell
Cell: a = 11.383 Å, b = 11.478 Å, c = 6.509 Å
B ×4 at 0.5038 0.7512 0.5188; neighbours 3 O at 1.36 Å
B ×4 at 0.7686 0.9563 0.1836; neighbours 3 O at 1.35–1.38 Å
B ×4 at 0.7821 0.7862 0.9598; neighbours 4 O at 1.44–1.50 Å
B ×4 at 0.6998 0.6794 0.6451; neighbours 4 O at 1.45–1.49 Å
B ×4 at 0.6778 0.7695 0.2932; neighbours 4 O at 1.46–1.48 Å
Pb ×4 at 0.7636 0.5275 0.1637; neighbours 7 O at 2.44–3.05 Å, 2 Br at 3.02–3.13 Å
Pb ×4 at 0.9558 0.7572 0.4985; neighbours 7 O at 2.49–3.02 Å, 2 Br at 3.01–3.06 Å
Br ×2 at 0.5000 0.5000 0.1532; neighbours 4 Pb at 3.01 Å
Br ×2 at 0.0000 0.5000 0.4048; neighbours 4 Pb at 3.06–3.13 Å
O ×4 at 0.8873 0.7321 0.0589; neighbours 2 B at 1.37–1.50 Å, 2 Pb at 2.82–2.98 Å
O ×4 at 0.7885 0.9156 0.9895; neighbours 2 B at 1.37–1.50 Å, 1 Pb at 2.55 Å
O ×4 at 0.7269 0.6767 0.4231; neighbours 2 B at 1.47 Å, 2 Pb at 2.44–2.81 Å
O ×4 at 0.7394 0.8786 0.3367; neighbours 2 B at 1.38–1.46 Å, 2 Pb at 2.73–3.02 Å
O ×4 at 0.5506 0.7836 0.3348; neighbours 2 B at 1.36–1.48 Å, 1 Pb at 2.49 Å
O ×4 at 0.7235 0.5685 0.7442; neighbours 2 B at 1.35–1.45 Å, 1 Pb at 2.81 Å
O ×4 at 0.7736 0.7684 0.7415; neighbours 2 B at 1.44–1.46 Å, 2 Pb at 2.61–3.05 Å
O ×4 at 0.5732 0.7076 0.6712; neighbours 2 B at 1.36–1.49 Å, 1 Pb at 2.55 Å
O ×4 at 0.6835 0.7374 0.0765; neighbours 2 B at 1.46 Å, 2 Pb at 2.64 Å
Volume 212.6 Å³ per formula unit, formation energy -2.341 eV/atom

Relaxed crystal structures (±0.05 eV/atom)

Nd3TaO7
Space group Cmcm (No. 63), 44 atoms in the conventional cell
Cell: a = 10.867 Å, b = 7.399 Å, c = 7.626 Å
Nd ×4 at 0.5000 0.0000 0.0000; neighbours 8 O at 2.38–2.69 Å
Nd ×8 at 0.7278 0.2951 0.7500; neighbours 7 O at 2.27–2.67 Å
Ta ×4 at 0.5000 0.5000 0.0000; neighbours 6 O at 1.98 Å
O ×4 at 0.5000 0.4289 0.7500; neighbours 2 Ta at 1.98 Å, 2 Nd at 2.67 Å
O ×16 at 0.6267 0.3108 0.0348; neighbours 1 Ta at 1.98 Å, 3 Nd at 2.41–2.69 Å
O ×8 at 0.1304 0.5238 0.7500; neighbours 4 Nd at 2.27–2.38 Å
Volume 153.3 Å³ per formula unit, formation energy -3.671 eV/atom

---

VO2
Space group P1 (No. 1), 48 atoms in the conventional cell
Cell: a = 7.596 Å, b = 8.428 Å, c = 8.463 Å, α = 90.35 °, β = 90.03 °, γ = 90.01 °
V ×1 at 0.3693 0.5366 0.2554; neighbours 6 O at 1.65–2.25 Å
V ×1 at 0.8751 0.2513 0.9379; neighbours 6 O at 1.92–2.05 Å
V ×1 at 0.1256 0.7640 0.4479; neighbours 6 O at 1.66–2.16 Å
V ×1 at 0.6285 0.0348 0.7481; neighbours 6 O at 1.65–2.27 Å
V ×1 at 0.1250 0.4651 0.7471; neighbours 6 O at 1.65–2.30 Å
V ×1 at 0.6247 0.7343 0.4515; neighbours 6 O at 1.65–2.20 Å
V ×1 at 0.8782 0.5511 0.2400; neighbours 6 O at 1.66–2.13 Å
V ×1 at 0.3742 0.2494 0.9380; neighbours 6 O at 1.91–2.08 Å
V ×1 at 0.3765 0.2376 0.5488; neighbours 6 O at 1.64–2.18 Å
V ×1 at 0.8726 0.9516 0.2400; neighbours 6 O at 1.65–2.18 Å
V ×1 at 0.6231 0.7493 0.0640; neighbours 6 O at 1.91–2.07 Å
V ×1 at 0.1271 0.7622 0.0484; neighbours 6 O at 1.64–2.22 Å
V ×1 at 0.6251 0.4485 0.7638; neighbours 6 O at 1.66–2.13 Å
V ×1 at 0.3781 0.9480 0.2361; neighbours 6 O at 1.66–2.15 Å
V ×1 at 0.1233 0.0624 0.7484; neighbours 6 O at 1.90–2.04 Å
V ×1 at 0.8726 0.2536 0.5374; neighbours 6 O at 1.66–2.24 Å
O ×1 at 0.6199 0.5959 0.2546; neighbours 4 V at 1.97–2.07 Å
O ×1 at 0.1292 0.5980 0.2530; neighbours 4 V at 1.90–2.22 Å
O ×1 at 0.1202 0.2521 0.5996; neighbours 4 V at 1.95–2.18 Å
O ×1 at 0.8751 0.7482 0.3980; neighbours 4 V at 1.95–2.18 Å
O ×1 at 0.8763 0.7470 0.0981; neighbours 4 V at 1.94–2.09 Å
O ×1 at 0.8698 0.0968 0.7509; neighbours 4 V at 1.91–2.24 Å
O ×1 at 0.6297 0.2556 0.6000; neighbours 4 V at 1.92–2.25 Å
O ×1 at 0.1252 0.2440 0.9049; neighbours 4 V at 1.91–2.30 Å
O ×1 at 0.3700 0.4005 0.7494; neighbours 4 V at 1.94–2.18 Å
O ×1 at 0.6255 0.9003 0.2520; neighbours 4 V at 1.93–2.20 Å
O ×1 at 0.3752 0.7530 0.3992; neighbours 4 V at 1.94–2.19 Å
O ×1 at 0.3814 0.0963 0.7446; neighbours 4 V at 1.95–2.08 Å
O ×1 at 0.8804 0.4033 0.7495; neighbours 4 V at 1.93–2.19 Å
O ×1 at 0.6248 0.2544 0.9037; neighbours 4 V at 1.92–2.27 Å
O ×1 at 0.1251 0.9013 0.2505; neighbours 4 V at 1.97–2.07 Å
O ×1 at 0.3743 0.7505 0.0969; neighbours 4 V at 1.91–2.25 Å
O ×1 at 0.6282 0.9159 0.5899; neighbours 2 V at 1.67–1.92 Å
O ×1 at 0.1259 0.5877 0.5953; neighbours 2 V at 1.65–1.95 Å
O ×1 at 0.8767 0.4083 0.4173; neighbours 2 V at 1.66–1.93 Å
O ×1 at 0.8731 0.0860 0.0994; neighbours 2 V at 1.65–1.96 Å
O ×1 at 0.6245 0.5874 0.9033; neighbours 2 V at 1.66–1.92 Å
O ×1 at 0.1245 0.9004 0.9122; neighbours 2 V at 1.64–1.95 Å
O ×1 at 0.3765 0.0951 0.4152; neighbours 2 V at 1.64–1.95 Å
O ×1 at 0.3726 0.4142 0.1018; neighbours 2 V at 1.65–1.96 Å
O ×1 at 0.1265 0.5816 0.9078; neighbours 2 V at 1.67–1.93 Å
O ×1 at 0.6243 0.5943 0.5863; neighbours 2 V at 1.65–1.95 Å
O ×1 at 0.6247 0.9138 0.9010; neighbours 2 V at 1.65–1.96 Å
O ×1 at 0.3772 0.0870 0.0978; neighbours 2 V at 1.66–1.93 Å
O ×1 at 0.1230 0.9052 0.5858; neighbours 2 V at 1.66–1.90 Å
O ×1 at 0.8732 0.0956 0.4175; neighbours 2 V at 1.67–1.93 Å
O ×1 at 0.8757 0.4136 0.0991; neighbours 2 V at 1.66–1.93 Å
O ×1 at 0.3724 0.4170 0.4124; neighbours 2 V at 1.67–1.91 Å
Volume 33.9 Å³ per formula unit, formation energy -2.472 eV/atom

---

NiH16B6O18
Space group P2_1/c (No. 14), 164 atoms in the conventional cell
Cell: a = 8.788 Å, b = 7.165 Å, c = 21.644 Å, β = 99.30 °
Ni ×4 at 0.3591 0.9014 0.6032; neighbours 6 O at 2.03–2.11 Å
B ×4 at 0.6074 0.6008 0.5786; neighbours 4 O at 1.44–1.49 Å
B ×4 at 0.6719 0.7674 0.6855; neighbours 4 O at 1.42–1.53 Å
B ×4 at 0.8443 0.8285 0.6007; neighbours 4 O at 1.45–1.51 Å
B ×4 at 0.8085 0.6107 0.5110; neighbours 3 O at 1.36 Å
B ×4 at 0.5743 0.4449 0.6768; neighbours 3 O at 1.35–1.38 Å
B ×4 at 0.9413 0.8722 0.7109; neighbours 3 O at 1.35–1.38 Å
H ×4 at 0.4040 0.6424 0.5239; neighbours 1 O at 0.98 Å
H ×4 at 0.5699 0.0236 0.6897; neighbours 1 O at 0.97 Å
H ×4 at 0.6776 0.0343 0.5812; neighbours 1 O at 0.97 Å
H ×4 at 0.9228 0.6190 0.4371; neighbours 1 O at 0.97 Å
H ×4 at 0.5446 0.2962 0.7498; neighbours 1 O at 0.97 Å
H ×4 at 0.1489 0.9684 0.7428; neighbours 1 O at 0.97 Å
H ×4 at 0.4657 0.1456 0.5173; neighbours 1 O at 0.97 Å
H ×4 at 0.4898 0.2401 0.5820; neighbours 1 O at 0.99 Å
H ×4 at 0.2323 0.5886 0.6101; neighbours 1 O at 0.98 Å
H ×4 at 0.1556 0.7301 0.6494; neighbours 1 O at 0.98 Å
H ×4 at 0.1616 0.1523 0.6424; neighbours 1 O at 0.98 Å
H ×4 at 0.3217 0.1566 0.6866; neighbours 1 O at 0.97 Å
H ×4 at 0.1792 0.9381 0.4917; neighbours 1 O at 0.98 Å
H ×4 at 0.0796 0.8387 0.5371; neighbours 1 O at 0.97 Å
H ×4 at 0.0299 0.6467 0.3390; neighbours 1 O at 0.97 Å
H ×4 at 0.0939 0.8018 0.3874; neighbours 1 O at 0.98 Å
O ×4 at 0.4751 0.7212 0.5523; neighbours 1 H at 0.98 Å, 1 B at 1.49 Å, 1 Ni at 2.07 Å
O ×4 at 0.5404 0.8977 0.6760; neighbours 1 H at 0.97 Å, 1 B at 1.47 Å, 1 Ni at 2.05 Å
O ×4 at 0.7874 0.0170 0.5826; neighbours 1 H at 0.97 Å, 1 B at 1.47 Å
O ×4 at 0.8424 0.5535 0.4546; neighbours 1 H at 0.97 Å, 1 B at 1.37 Å
O ×4 at 0.5416 0.2808 0.7050; neighbours 1 H at 0.97 Å, 1 B at 1.38 Å
O ×4 at 0.0557 0.9309 0.7579; neighbours 1 H at 0.97 Å, 1 B at 1.38 Å
O ×4 at 0.6804 0.5313 0.5282; neighbours 2 B at 1.37–1.44 Å
O ×4 at 0.5570 0.4445 0.6131; neighbours 2 B at 1.36–1.45 Å
O ×4 at 0.6249 0.5953 0.7118; neighbours 2 B at 1.35–1.45 Å
O ×4 at 0.7986 0.8497 0.7256; neighbours 2 B at 1.35–1.42 Å
O ×4 at 0.8949 0.7379 0.5477; neighbours 2 B at 1.36–1.45 Å
O ×4 at 0.9722 0.8402 0.6518; neighbours 2 B at 1.37–1.45 Å
O ×4 at 0.7160 0.7187 0.6220; neighbours 3 B at 1.49–1.53 Å
O ×4 at 0.4713 0.1172 0.5616; neighbours 2 H at 0.97 Å, 1 Ni at 2.11 Å
O ×4 at 0.2563 0.6845 0.6423; neighbours 2 H at 0.98 Å, 1 Ni at 2.05 Å
O ×4 at 0.2547 0.0797 0.6572; neighbours 2 H at 0.97 Å, 1 Ni at 2.05 Å
O ×4 at 0.1707 0.9151 0.5356; neighbours 2 H at 0.97 Å, 1 Ni at 2.03 Å
O ×4 at 0.0100 0.7120 0.3763; neighbours 2 H at 0.97 Å
Volume 336.2 Å³ per formula unit, formation energy -1.730 eV/atom